Relaxed crystal structures (calculated, ±5 kJ/mol per atom)

Li3Nb
Space group Cmm2 (No. 35), 8 atoms in the conventional cell
Cell: a = 5.688 Å, b = 9.855 Å, c = 2.519 Å
Li ×4 at 0.2500 0.2500 0.4956
Li ×2 at 0.0000 0.5000 0.5079
Nb ×2 at 0.0000 0.0000 0.0003
Volume 70.6 Å³ per formula unit, formation energy 171 kJ/mol

Li3Nb
Space group P-1 (No. 2), 8 atoms in the conventional cell
Cell: a = 2.791 Å, b = 7.160 Å, c = 7.661 Å, α = 79.76 °, β = 82.65 °, γ = 84.36 °
Li ×2 at 0.1991 0.1892 0.9257
Li ×2 at 0.4019 0.0502 0.3266
Li ×2 at 0.3572 0.5769 0.8139
Nb ×2 at 0.8606 0.3507 0.5546
Volume 74.5 Å³ per formula unit, formation energy 116 kJ/mol

Li3NiNb4O12
Space group P1 (No. 1), 20 atoms in the conventional cell
Cell: a = 5.161 Å, b = 5.500 Å, c = 7.455 Å, α = 84.06 °, β = 88.93 °, γ = 89.25 °
Li ×1 at 0.5037 0.9332 0.2198
Li ×1 at 0.4930 0.9255 0.7238
Li ×1 at 0.9942 0.4390 0.2165
Nb ×1 at 0.4880 0.4900 0.5067
Nb ×1 at 0.5054 0.4955 0.0087
Nb ×1 at 0.9972 0.9966 0.0032
Nb ×1 at 0.9985 0.9926 0.4994
Ni ×1 at 0.0157 0.4164 0.6990
O ×1 at 0.1655 0.3503 0.4509
O ×1 at 0.3943 0.5577 0.7667
O ×1 at 0.3168 0.8460 0.4540
O ×1 at 0.1278 0.0483 0.7586
O ×1 at 0.1958 0.7220 0.0834
O ×1 at 0.6855 0.8529 0.9598
O ×1 at 0.3126 0.2181 0.0807
O ×1 at 0.8728 0.0464 0.2610
O ×1 at 0.8313 0.3552 0.9537
O ×1 at 0.6241 0.5433 0.2650
O ×1 at 0.6648 0.2012 0.5798
O ×1 at 0.8129 0.7105 0.5797
Volume 210.5 Å³ per formula unit, formation energy -5012 kJ/mol

LiNiNbO4
Space group P4_322 (No. 95), 28 atoms in the conventional cell
Cell: a = 5.954 Å, c = 8.455 Å
Li ×4 at 0.0000 0.2390 0.0000
Nb ×4 at 0.2531 0.2531 0.6250
Ni ×4 at 0.2448 0.5000 0.2500
O ×8 at 0.0032 0.2563 0.2540
O ×8 at 0.2569 0.4950 0.0072
Volume 74.9 Å³ per formula unit, formation energy -1546 kJ/mol